# Reactions of solids, 0 K (calculated, from a machine-learned potential)

Y2S3 + La2O3 -> Y2O3 + La2S3   -38 ± 5 kcal/mol
3 Li2S + 2 Na3N -> 2 Li3N + 3 Na2S   -64 ± 13 kcal/mol
3 RbF + GaBr3 -> 3 RbBr + GaF3   -61 ± 1.7 kcal/mol
2 GaBr3 + Lu2S3 -> Ga2S3 + 2 LuBr3   -19 ± 7 kcal/mol

---

Y2S3 + La2Se3 → Y2Se3 + La2S3   6 ± 7 kcal/mol
3 CsF + LuBr3 → 3 CsBr + LuF3   -107 ± 1.7 kcal/mol
Al2S3 + Lu2O3 → Al2O3 + Lu2S3   -61 ± 5 kcal/mol
RbI + AgCl → RbCl + AgI   -9 ± 0.7 kcal/mol
3 AgBr + LuI3 → 3 AgI + LuBr3   -28 ± 1.7 kcal/mol
AlF3 + GaCl3 → AlCl3 + GaF3   46 ± 1.3 kcal/mol

---

# Crystal structures of Y2S3O12 (±3 kcal/mol)

1) R-3c, 286.0 Å³ per formula unit, energy above the lowest 0.8 kcal/mol; a = 9.167 Å, c = 23.578 Å
   Y: 6 O at 2.22 Å
   S: 4 O at 1.46 Å
   O: 1 S at 1.46 Å, 1 Y at 2.22 Å
2) Pbcn, 270.8 Å³ per formula unit, energy above the lowest 0.0 kcal/mol; a = 12.695 Å, b = 9.196 Å, c = 9.278 Å
   Y: 6 O at 2.21–2.24 Å
   S: 4 O at 1.46 Å
   O: 1 S at 1.46 Å, 1 Y at 2.21–2.24 Å

---

# Mixtures of solids and their lowest-energy products at 0 K

Y2S3 + 2 Eu ⟶ Y + 2 EuS + YS   -53 ± 6 kcal/mol
2 YBr3 + 3 Ba ⟶ 2 Y + 3 BaBr2   -137 ± 5 kcal/mol
P3N5 + Ge3N4: no products of lower energy found
5 Sb2O3 + 6 Nb ⟶ 10 Sb + 3 Nb2O5   -522 ± 14 kcal/mol